Relaxed crystal structures (calculated, ±0.7 kcal/mol per atom)

### Na2Ho2B2TeO10
Space group P2_1/c (No. 14), 34 atoms in the conventional cell
Cell: a = 6.264 Å, b = 9.916 Å, c = 6.709 Å, β = 104.21 °
Na ×4 at 0.9134 0.6100 0.3336
Ho ×4 at 0.3737 0.8331 0.4769
B ×4 at 0.1632 0.4002 0.1288
Te ×2 at 0.5000 0.5000 0.5000
O ×4 at 0.0177 0.8248 0.4425
O ×4 at 0.5083 0.6490 0.3237
O ×4 at 0.2095 0.4415 0.3371
O ×4 at 0.7005 0.9396 0.4914
O ×4 at 0.6580 0.3839 0.3639
Volume 202.0 Å³ per formula unit, formation energy −1071 kcal/mol

### Sm3WBO9
Space group P6_3 (No. 173), 28 atoms in the conventional cell
Cell: a = 8.565 Å, c = 5.419 Å
Sm ×6 at 0.9158 0.2751 0.2101
B ×2 at 0.0000 0.0000 0.8662
W ×2 at 0.3333 0.6667 0.2490
O ×6 at 0.3786 0.8630 0.4788
O ×6 at 0.7240 0.1947 0.5405
O ×6 at 0.0475 0.8691 0.3570
Volume 172.1 Å³ per formula unit, formation energy −1070 kcal/mol

### SiO2
Space group Cmcm (No. 63), 144 atoms in the conventional cell
Cell: a = 17.932 Å, b = 20.493 Å, c = 7.502 Å
Si ×16 at 0.3048 0.0725 0.0434
Si ×16 at 0.8035 0.8105 0.0449
Si ×8 at 0.5882 0.8793 0.2500
Si ×8 at 0.5882 0.7266 0.2500
O ×8 at 0.2757 0.0000 0.0000
O ×8 at 0.3270 0.0790 0.2500
O ×16 at 0.3779 0.0876 0.9264
O ×16 at 0.2391 0.1223 0.9950
O ×8 at 0.3280 0.3078 0.2500
O ×8 at 0.2500 0.2500 0.0000
O ×16 at 0.3775 0.3067 0.9254
O ×4 at 0.5000 0.8894 0.2500
O ×8 at 0.6092 0.8030 0.2500
O ×4 at 0.5000 0.7166 0.2500
Volume 57.4 Å³ per formula unit, formation energy −218 kcal/mol